# Mixtures of solids and their lowest-energy products at 0 K (calculated)

TaBr5 + TbBr3: no products of lower energy found

As2Te3 + Tb2Te3 -> 2 As + 2 TbTe3
Formation energies (eV): As2Te3 -0.04; Tb2Te3 -8.16; As 0.00; TbTe3 -4.39.
ΔE = 2×(0.00) + 2×(-4.39) − 1×(-0.04) − 1×(-8.16) = -0.58 ± 0.4 eV

3 Li2O + 2 Dy -> 6 Li + Dy2O3
Formation energies (eV): Li2O -6.229; Dy 0.000; Li 0.000; Dy2O3 -19.395.
ΔE = 6×(0.000) + 1×(-19.395) − 3×(-6.229) − 2×(0.000) ≈ -0.71 ± 0.2 eV

SbCl3 + Ga -> Sb + GaCl3
Formation energies (eV): SbCl3 -4.05; Ga 0.00; Sb 0.00; GaCl3 -5.41.
ΔE = 1×(0.00) + 1×(-5.41) − 1×(-4.05) − 1×(0.00) = -1.36 ± 0.1 eV

Nd2S3 + Mo: no products of lower energy found

DyN + La: no products of lower energy found